## Crystal structures (calculated, ±0.05 eV per atom)

CaZn3
Space group P6_3/mmc (No. 194), 8 atoms in the conventional cell
Cell: a = 6.473 Å, c = 4.412 Å
Ca ×2 at 0.3333 0.6667 0.7500; neighbours 12 Zn at 3.08–3.25 Å, 6 Ca at 4.34 Å
Zn ×6 at 0.2833 0.1417 0.7500; neighbours 6 Zn at 2.72–2.75 Å, 4 Ca at 3.08–3.25 Å
Volume 80.0 Å³ per formula unit, formation energy -0.59 eV per formula unit

Ca5Zn3
Space group I4/mcm (No. 140), 32 atoms in the conventional cell
Cell: a = 7.884 Å, c = 15.294 Å
Ca ×4 at 0.5000 0.5000 0.0000; neighbours 4 Zn at 3.16 Å, 8 Ca at 3.69 Å
Ca ×16 at 0.6704 0.1704 0.1474; neighbours 5 Zn at 3.22–3.32 Å, 10 Ca at 3.61–4.14 Å
Zn ×4 at 0.5000 0.5000 0.2500; neighbours 8 Ca at 3.32 Å
Zn ×8 at 0.3829 0.8829 0.5000; neighbours 1 Zn at 2.61 Å, 8 Ca at 3.16–3.27 Å
Volume 237.7 Å³ per formula unit, formation energy -1.17 eV per formula unit

---

### CeCd
Space group Pm-3m (No. 221), 2 atoms in the conventional cell
Cell: a = 3.844 Å
Ce ×1 at 0.0000 0.0000 0.0000; neighbours 8 Cd at 3.33 Å, 6 Ce at 3.84 Å
Cd ×1 at 0.5000 0.5000 0.5000; neighbours 8 Ce at 3.33 Å
Volume 56.8 Å³ per formula unit, formation energy -0.61 eV per formula unit
Same arrangement of atoms: SmTl, EuPb, GdIn, MgAc

### Ce2Cd17
Space group P6_3/mmc (No. 194), 38 atoms in the conventional cell
Cell: a = 9.941 Å, c = 9.749 Å
Ce ×2 at 0.0000 0.0000 0.2500; neighbours 18 Cd at 3.45–3.86 Å, 2 Ce at 4.87 Å
Ce ×2 at 0.3333 0.6667 0.2500; neighbours 20 Cd at 3.40–3.76 Å
Cd ×12 at 0.1609 0.3218 0.0263; neighbours 9 Cd at 2.82–3.21 Å, 3 Ce at 3.53–3.86 Å
Cd ×4 at 0.3333 0.6667 0.5986; neighbours 13 Cd at 2.95–3.32 Å, 1 Ce at 3.40 Å
Cd ×12 at 0.9633 0.3277 0.2500; neighbours 10 Cd at 2.89–3.32 Å, 2 Ce at 3.45–3.53 Å
Cd ×6 at 0.5000 0.0000 0.0000; neighbours 10 Cd at 2.90–3.03 Å, 2 Ce at 3.76 Å
Volume 417.1 Å³ per formula unit, formation energy -3.92 eV per formula unit
Same arrangement of atoms: Gd2Zn17, Th2Zn17, Pu2Zn17

### CeCd3
Space group Fm-3m (No. 225), 16 atoms in the conventional cell
Cell: a = 7.232 Å
Ce ×4 at 0.0000 0.0000 0.0000; neighbours 14 Cd at 3.13–3.62 Å
Cd ×4 at 0.0000 0.5000 0.0000; neighbours 8 Cd at 3.13 Å, 6 Ce at 3.62 Å
Cd ×8 at 0.7500 0.2500 0.2500; neighbours 4 Ce at 3.13 Å, 4 Cd at 3.13 Å
Volume 94.6 Å³ per formula unit, formation energy -1.31 eV per formula unit
Same arrangement of atoms: Mg3La, Ru3Cl, Na3Eu, Mg3Ho